Mixtures of solids and their lowest-energy products at 0 K (calculated, machine-learned potential)

XeF2 + 2 Tl -> Xe + 2 TlF   -5.18 ± 0.1 eV
CrO3 + 3 Cu -> Cu2O + CuCrO2   -2.80 ± 0.14 eV
TcBr4 + CoBr2: no products of lower energy found
Rh2Se3 + PdSe2 -> PdSe + 2 RhSe2   -0.29 ± 0.2 eV
Au2O3 + 3 Mn -> 2 Au + 3 MnO   -11.93 ± 0.16 eV
OsCl4 + 2 WCl4 -> Os + 2 WCl6   -0.54 ± 0.3 eV
MnF2 + AgF: no products of lower energy found
SnCl4 + TlCl3: no products of lower energy found
AgI + BiI3: no products of lower energy found
HfS2 + Co2S3: no products of lower energy found

* * *

3 SnSe + 2 Np = 3 Sn + Np2Se3
Formation energies (eV): SnSe -0.99; Np 0.00; Sn 0.00; Np2Se3 -9.01.
ΔE = 3×(0.00) + 1×(-9.01) − 3×(-0.99) − 2×(0.00) = -6.04 ± 0.3 eV

HCl + TlCl3: no products of lower energy found

3 H2O + 2 Pr = 3 H2 + Pr2O3
Formation energies (eV): H2O -3.349; Pr 0.000; H2 0.000; Pr2O3 -18.634.
ΔE = 3×(0.000) + 1×(-18.634) − 3×(-3.349) − 2×(0.000) ≈ -8.59 ± 0.6 eV

IrBr3 + HBr: no products of lower energy found

3 PaCl5 + Bi = BiCl3 + 3 PaCl4
Formation energies (eV): PaCl5 -12.315; Bi 0.000; BiCl3 -4.024; PaCl4 -11.098.
ΔE = 1×(-4.024) + 3×(-11.098) − 3×(-12.315) − 1×(0.000) ≈ -0.37 ± 0.4 eV

2 Tl2Te3 + GeTe = 2 TlTe + Tl2GeTe5
Formation energies (eV): Tl2Te3 -0.84; GeTe -0.13; TlTe -0.42; Tl2GeTe5 -1.25.
ΔE = 2×(-0.42) + 1×(-1.25) − 2×(-0.84) − 1×(-0.13) = -0.28 ± 0.4 eV

AlBr3 + Pr = Al + PrBr3
Formation energies (eV): AlBr3 -5.154; Pr 0.000; Al 0.000; PrBr3 -8.787.
ΔE = 1×(0.000) + 1×(-8.787) − 1×(-5.154) − 1×(0.000) ≈ -3.63 ± 0.1 eV

B2O3 + Au: no products of lower energy found

* * *

PdBr2 + 2 Na -> Pd + 2 NaBr
Formation energies (kcal/mol): PdBr2 -27; Na 0; Pd 0; NaBr -85.
ΔE = 1×(0) + 2×(-85) − 1×(-27) − 2×(0) = -143 ± 2 kcal/mol

Pm2Se3 + HfSe2: no products of lower energy found

Y2Se3 + PdSe: no products of lower energy found

Rh2Se3 + 2 Pu -> 2 Rh + Pu2Se3
Formation energies (kcal/mol): Rh2Se3 -58; Pu 0; Rh 0; Pu2Se3 -227.
ΔE = 2×(0) + 1×(-227) − 1×(-58) − 2×(0) = -169 ± 6 kcal/mol

WBr6 + FeBr2: no products of lower energy found

MgSe + Pb: no products of lower energy found

TiO2 + MoO3: no products of lower energy found

3 SbF5 + 5 Tb -> 3 Sb + 5 TbF3
Formation energies (kcal/mol): SbF5 -322; Tb 0; Sb 0; TbF3 -406.
ΔE = 3×(0) + 5×(-406) − 3×(-322) − 5×(0) = -1064 ± 10 kcal/mol

Tc2O7 + IrO2: no products of lower energy found

SnO2 + P2O5 -> SnP2O7
Formation energies (kcal/mol): SnO2 -138; P2O5 -364; SnP2O7 -546.
ΔE = 1×(-546) − 1×(-138) − 1×(-364) = -44 ± 4 kcal/mol